Ag2MgNi2O4 polymorphs (computed, from a machine-learned potential, ±7 meV/atom)

A) Cm, 107.2 Å³ per formula unit, relative energy 26 meV/atom; a = 5.236 Å, b = 2.908 Å, c = 14.084 Å, β = 90.3 °
   Mg: 3 O at 1.94 Å
   Ni: 5 to 6 O at 1.92–2.24 Å
   Ag: 1 to 2 O at 2.06–2.21 Å
   O: 2 to 3 Ni at 1.92–2.24 Å, 0 to 1 Ag at 2.06–2.21 Å, 0 to 3 Mg at 1.94 Å
B) Cm, 106.5 Å³ per formula unit, relative energy 0 meV/atom; a = 5.167 Å, b = 2.961 Å, c = 13.923 Å, β = 90.7 °
   Mg: 3 O at 1.94 Å
   Ni: 6 O at 1.93–2.30 Å
   Ag: 1 to 2 O at 2.05–2.21 Å
   O: 3 Ni at 1.93–2.30 Å, 0 to 1 Ag at 2.05–2.21 Å, 0 to 3 Mg at 1.94 Å


NiAg3 polymorphs

A) I4/mmm, 60.9 Å³ per formula unit, energy above the lowest 0 meV/atom; a = 3.955 Å, c = 7.794 Å
   Ni (0.500, 0.500, 0.500): 12 Ag at 2.78–2.80 Å
   Ag (0.500, 0.000, 0.250): 4 Ni at 2.78 Å, 8 Ag at 2.78–2.80 Å
   Ag (0.000, 0.000, 0.500): 8 Ag at 2.78 Å, 4 Ni at 2.80 Å
B) Pm-3m, 61.0 Å³ per formula unit, energy above the lowest 7 meV/atom; a = 3.937 Å
   Ni (0.000, 0.000, 0.000): 12 Ag at 2.78 Å
   Ag (0.000, 0.500, 0.500): 8 Ag at 2.78 Å, 4 Ni at 2.78 Å


Solid-state reactions, energies at 0 K

3 Ag2O + Cd3N2 → 2 Ag3N + 3 CdO
Formation energies (kcal/mol): Ag2O -8.314; Cd3N2 54.602; Ag3N 76.162; CdO -61.381.
ΔE = 2×(76.162) + 3×(-61.381) − 3×(-8.314) − 1×(54.602) ≈ -61 ± 11 kcal/mol

3 BaO + 2 GaI3 → 3 BaI2 + Ga2O3
Formation energies (kcal/mol): BaO -132.1; GaI3 -53.7; BaI2 -145.8; Ga2O3 -262.6.
ΔE = 3×(-145.8) + 1×(-262.6) − 3×(-132.1) − 2×(-53.7) ≈ -196 ± 5 kcal/mol

Ga2S3 + La2O3 → Ga2O3 + La2S3
Formation energies (kcal/mol): Ga2S3 -100.0; La2O3 -428.3; Ga2O3 -262.6; La2S3 -287.1.
ΔE = 1×(-262.6) + 1×(-287.1) − 1×(-100.0) − 1×(-428.3) ≈ -21 ± 5 kcal/mol

2 AlCl3 + La2Se3 → Al2Se3 + 2 LaCl3
Formation energies (kcal/mol): AlCl3 -170; La2Se3 -266; Al2Se3 -122; LaCl3 -257.
ΔE = 1×(-122) + 2×(-257) − 2×(-170) − 1×(-266) = -30 ± 9 kcal/mol

4 NdN + 3 ZrCl4 → 4 NdCl3 + Zr3N4
Formation energies (kcal/mol): NdN -73; ZrCl4 -236; NdCl3 -248; Zr3N4 -272.
ΔE = 4×(-248) + 1×(-272) − 4×(-73) − 3×(-236) = -264 ± 18 kcal/mol

2 CaI2 + HfBr4 → 2 CaBr2 + HfI4
Formation energies (kcal/mol): CaI2 -128.4; HfBr4 -169.4; CaBr2 -160.6; HfI4 -118.6.
ΔE = 2×(-160.6) + 1×(-118.6) − 2×(-128.4) − 1×(-169.4) ≈ -14 ± 1.8 kcal/mol